## Lowest-energy products of mixtures of solids, 0 K (computed, machine-learned potential)

PdS + CaS: no products of lower energy found
ThBr4 + SiBr4: no products of lower energy found
PbCl4 + MoCl4 -> MoCl6 + PbCl2   -0.75 ± 0.07 eV
BiI3 + InI3: no products of lower energy found
DyCl3 + Fe: no products of lower energy found
XeF4 + CeF3 -> CeF4 + XeF3   -1.44 ± 0.07 eV
TiBr4 + 4 Cs -> Ti + 4 CsBr   -10.31 ± 0.18 eV
GdBr3 + CdBr2: no products of lower energy found